## Relaxed crystal structures (calculated, ±5 kJ/mol per atom)

NaBH4
Space group F-43m (No. 216), 24 atoms in the conventional cell
Cell: a = 6.038 Å
Na ×4 at 0.2500 0.2500 0.7500; neighbours 12 H at 2.52 Å, 6 B at 3.02 Å
B ×4 at 0.2500 0.7500 0.7500; neighbours 4 H at 1.22 Å, 6 Na at 3.02 Å
H ×16 at 0.1338 0.8662 0.6338; neighbours 1 B at 1.22 Å, 3 Na at 2.52 Å
Volume 55.0 Å³ per formula unit, formation energy -208 kJ/mol
Same arrangement of atoms: KClO4, KBH4, RbClO4

Nd2CuGe6
Space group Cm (No. 8), 18 atoms in the conventional cell
Cell: a = 21.471 Å, b = 4.019 Å, c = 4.195 Å, β = 90.49 °
Nd ×2 at 0.5030 0.5000 0.9850; neighbours 10 Ge at 3.03–3.25 Å, 6 Nd at 4.02–4.19 Å
Nd ×2 at 0.6694 0.0000 0.9932; neighbours 4 Cu at 3.06–3.24 Å, 10 Ge at 3.10–3.44 Å, 6 Nd at 4.02–4.19 Å
Cu ×2 at 0.7265 0.5000 0.4635; neighbours 5 Ge at 2.35–2.50 Å, 4 Nd at 3.06–3.24 Å
Ge ×2 at 0.7846 0.5000 0.9814; neighbours 2 Cu at 2.39–2.50 Å, 3 Ge at 2.46–2.68 Å, 2 Nd at 3.19 Å
Ge ×2 at 0.8983 0.5000 0.0615; neighbours 3 Ge at 2.46–2.65 Å, 2 Nd at 3.03 Å
Ge ×2 at 0.5471 0.0000 0.4851; neighbours 2 Ge at 2.51 Å, 6 Nd at 3.05–3.37 Å
Ge ×2 at 0.6172 0.5000 0.4966; neighbours 1 Cu at 2.35 Å, 2 Ge at 2.51 Å, 6 Nd at 3.10–3.25 Å
Ge ×2 at 0.8990 0.0000 0.4734; neighbours 3 Ge at 2.46–2.65 Å, 2 Nd at 3.04–3.08 Å
Ge ×2 at 0.7860 0.0000 0.5604; neighbours 2 Cu at 2.41 Å, 3 Ge at 2.46–2.68 Å, 2 Nd at 3.10–3.44 Å
Volume 181.0 Å³ per formula unit, formation energy -453 kJ/mol

LiNbVO4
Space group P4_322 (No. 95), 28 atoms in the conventional cell
Cell: a = 6.027 Å, c = 8.561 Å
Li ×4 at 0.0000 0.2348 0.0000; neighbours 6 O at 2.07–2.21 Å
Nb ×4 at 0.2492 0.2492 0.6250; neighbours 4 O at 1.84–1.87 Å
V ×4 at 0.2486 0.5000 0.2500; neighbours 6 O at 2.10–2.12 Å
O ×8 at 0.0033 0.2531 0.2533; neighbours 1 Nb at 1.84 Å, 2 Li at 2.07–2.17 Å, 1 V at 2.10 Å
O ×8 at 0.2533 0.5003 0.0037; neighbours 1 Nb at 1.87 Å, 2 V at 2.11–2.12 Å, 1 Li at 2.21 Å
Volume 77.7 Å³ per formula unit, formation energy -1724 kJ/mol
Same arrangement of atoms: LiAlVO4, LiFeSnO4, LiFeSiO4, LiVSiO4

KNa2MoF6
Space group Fm-3m (No. 225), 40 atoms in the conventional cell
Cell: a = 8.903 Å
K ×4 at 0.0000 0.0000 0.0000; neighbours 6 F at 2.42 Å
Na ×8 at 0.2500 0.2500 0.7500
Mo ×4 at 0.0000 0.0000 0.5000; neighbours 6 F at 2.03 Å
F ×24 at 0.0000 0.0000 0.7279; neighbours 1 Mo at 2.03 Å, 1 K at 2.42 Å
Volume 176.4 Å³ per formula unit, formation energy -2502 kJ/mol
Same arrangement of atoms: Na2AuAsF6

TaP
Space group I4_1md (No. 109), 8 atoms in the conventional cell
Cell: a = 3.314 Å, c = 11.331 Å
Ta ×4 at 0.5000 0.5000 0.7915; neighbours 6 P at 2.52 Å, 8 Ta at 3.28–3.31 Å
P ×4 at 0.5000 0.5000 0.2087; neighbours 6 Ta at 2.52 Å
Volume 31.1 Å³ per formula unit, formation energy -202 kJ/mol
Same arrangement of atoms: NbAs, TaAs, NbP

Na2LiSbF6
Space group Fm-3m (No. 225), 40 atoms in the conventional cell
Cell: a = 8.246 Å
Na ×8 at 0.7500 0.7500 0.2500; neighbours 12 F at 2.92 Å
Li ×4 at 0.5000 0.5000 0.5000; neighbours 6 F at 1.97 Å
Sb ×4 at 0.0000 0.0000 0.0000; neighbours 6 F at 2.15 Å
F ×24 at 0.0000 0.0000 0.2607; neighbours 1 Li at 1.97 Å, 1 Sb at 2.15 Å, 4 Na at 2.92 Å
Volume 140.2 Å³ per formula unit, formation energy -2500 kJ/mol
Same arrangement of atoms: Rb2TlBiF6, NiEu2WO6, Eu2LuTaO6, Cs2AuAsI6

Nd2H5
Space group I4_1/amd (No. 141), 28 atoms in the conventional cell, origin choice 2
Cell: a = 5.359 Å, c = 10.754 Å
Nd ×8 at 0.0000 0.7500 0.8685; neighbours 11 H at 2.30–2.68 Å
H ×16 at 0.2272 0.5000 0.0000; neighbours 4 Nd at 2.30–2.36 Å
H ×4 at 0.0000 0.7500 0.6250; neighbours 6 Nd at 2.62–2.68 Å
Volume 77.2 Å³ per formula unit, formation energy -454 kJ/mol
Same arrangement of atoms: La2H5

Ba2EuRuO6
Space group Fm-3m (No. 225), 40 atoms in the conventional cell
Cell: a = 8.378 Å
Ba ×8 at 0.7500 0.7500 0.7500; neighbours 12 O at 2.97 Å
Eu ×4 at 0.0000 0.0000 0.0000; neighbours 6 O at 2.24 Å
Ru ×4 at 0.5000 0.5000 0.5000; neighbours 6 O at 1.95 Å
O ×24 at 0.7324 0.0000 0.0000; neighbours 1 Ru at 1.95 Å, 1 Eu at 2.24 Å, 4 Ba at 2.97 Å
Volume 147.0 Å³ per formula unit, formation energy -2500 kJ/mol
Same arrangement of atoms: K2LiCuF6, Ba2HoTaO6, K2LiDyCl6, Rb2KSmCl6

## Relaxed crystal structure (±3 kJ/mol per atom)

### Na2ScZrP3O12
Space group Cc (No. 9), 76 atoms in the conventional cell
Cell: a = 15.403 Å, b = 8.818 Å, c = 8.977 Å, β = 124.32 °
Na ×4 at 0.0024 0.6050 0.7502
Na ×4 at 0.2498 0.2499 0.4902
Zr ×4 at 0.8953 0.7566 0.9402
Sc ×4 at 0.1037 0.2444 0.0592
P ×4 at 0.1421 0.3934 0.7368
P ×4 at 0.0021 0.9509 0.7542
P ×4 at 0.8572 0.3922 0.7667
O ×4 at 0.1262 0.3536 0.8844
O ×4 at 0.0568 0.0488 0.9205
O ×4 at 0.9531 0.3401 0.9465
O ×4 at 0.8725 0.6470 0.1144
O ×4 at 0.9435 0.9490 0.0840
O ×4 at 0.0464 0.6632 0.0539
O ×4 at 0.7589 0.6780 0.2356
O ×4 at 0.0803 0.1542 0.2531
O ×4 at 0.1512 0.4347 0.2353
O ×4 at 0.2401 0.3181 0.7647
O ×4 at 0.9178 0.8491 0.7472
O ×4 at 0.8505 0.5672 0.7629
Volume 251.7 Å³ per formula unit, formation energy -5540 kJ/mol